# Crystal structures (computed, ±0.7 kcal/mol per atom)

BaFe2P2O8
Space group R-3 (No. 148), 39 atoms in the conventional cell
Cell: a = 4.853 Å, c = 23.178 Å
Ba ×3 at 0.6667 0.3333 0.3333; neighbours 12 O at 2.86–3.10 Å
Fe ×6 at 0.6667 0.3333 0.1631; neighbours 6 O at 2.10–2.12 Å
P ×6 at 0.3333 0.6667 0.0907; neighbours 4 O at 1.51–1.55 Å
O ×6 at 0.3333 0.6667 0.0256; neighbours 1 P at 1.51 Å, 3 Ba at 2.86 Å
O ×18 at 0.3201 0.3584 0.1129; neighbours 1 P at 1.55 Å, 2 Fe at 2.10–2.12 Å, 1 Ba at 3.10 Å
Volume 157.6 Å³ per formula unit, formation energy -765 kcal/mol
Same arrangement of atoms: BaNi2P2O8, BaCo2P2O8, BaCo2As2O8, BaNi2As2O8

BaPbFe2O5
Space group Pnma (No. 62), 36 atoms in the conventional cell
Cell: a = 5.740 Å, b = 3.972 Å, c = 21.016 Å
Ba ×4 at 0.0193 0.7500 0.6842; neighbours 12 O at 2.81–3.06 Å
Fe ×4 at 0.4759 0.7500 0.3129; neighbours 6 O at 1.95–2.15 Å
Fe ×4 at 0.4820 0.7500 0.0537; neighbours 5 O at 1.87–2.02 Å
Pb ×4 at 0.5068 0.7500 0.5705; neighbours 6 O at 2.23–2.70 Å
O ×4 at 0.0518 0.7500 0.5388; neighbours 3 Fe at 1.99–2.02 Å, 1 Pb at 2.70 Å, 1 Ba at 3.06 Å
O ×4 at 0.2099 0.7500 0.1073; neighbours 2 Fe at 1.93–2.15 Å, 2 Pb at 2.47 Å, 2 Ba at 2.99 Å
O ×4 at 0.2287 0.7500 0.3885; neighbours 2 Fe at 1.87–2.13 Å, 2 Pb at 2.64 Å, 2 Ba at 2.88 Å
O ×4 at 0.2297 0.7500 0.2492; neighbours 2 Fe at 1.95 Å, 4 Ba at 2.81 Å
O ×4 at 0.0186 0.7500 0.8232; neighbours 2 Fe at 2.00 Å, 1 Pb at 2.23 Å, 3 Ba at 2.87–2.92 Å
Volume 119.8 Å³ per formula unit, formation energy -407 kcal/mol

Ba6Pr2Fe4O15
Space group Cc (No. 9), 108 atoms in the conventional cell
Cell: a = 11.856 Å, b = 20.264 Å, c = 7.036 Å, β = 90.40 °
Ba ×4 at 0.5070 0.3259 0.3388; neighbours 10 O at 2.79–3.42 Å
Ba ×4 at 0.2588 0.0883 0.3282; neighbours 10 O at 2.72–3.28 Å
Ba ×4 at 0.7340 0.0847 0.3358; neighbours 9 O at 2.72–3.23 Å
Ba ×4 at 0.4988 0.5031 0.4923; neighbours 6 O at 2.55–2.82 Å
Ba ×4 at 0.7184 0.2354 0.6716; neighbours 8 O at 2.53–2.86 Å
Ba ×4 at 0.4985 0.1659 0.0196; neighbours 12 O at 2.70–3.41 Å
Pr ×4 at 0.4960 0.0211 0.6662; neighbours 8 O at 2.33–2.69 Å
Pr ×4 at 0.2835 0.2416 0.6686; neighbours 8 O at 2.36–2.70 Å
Fe ×4 at 0.5060 0.3224 0.8341; neighbours 4 O at 1.84–1.92 Å
Fe ×4 at 0.2677 0.0885 0.8276; neighbours 4 O at 1.83–1.90 Å
Fe ×4 at 0.7291 0.0860 0.8428; neighbours 4 O at 1.84–1.92 Å
Fe ×4 at 0.4999 0.1651 0.4776; neighbours 6 O at 1.91–2.15 Å
O ×4 at 0.5316 0.5990 0.2081; neighbours 1 Fe at 1.85 Å, 4 Ba at 2.60–3.02 Å
O ×4 at 0.8450 0.9611 0.2352; neighbours 1 Fe at 1.84 Å, 5 Ba at 2.61–3.42 Å
O ×4 at 0.1389 0.9497 0.2331; neighbours 1 Fe at 1.83 Å, 5 Ba at 2.55–3.28 Å
O ×4 at 0.4912 0.2475 0.6688; neighbours 2 Fe at 1.92–2.15 Å, 1 Pr at 2.47 Å, 3 Ba at 2.70–2.97 Å
O ×4 at 0.3747 0.1203 0.6503; neighbours 2 Fe at 1.90–2.13 Å, 2 Pr at 2.47–2.69 Å, 2 Ba at 2.72–3.12 Å
O ×4 at 0.6192 0.1173 0.6636; neighbours 2 Fe at 1.92–2.15 Å, 1 Pr at 2.44 Å, 3 Ba at 2.67–3.06 Å
O ×4 at 0.6290 0.6978 0.4957; neighbours 1 Fe at 1.89 Å, 1 Pr at 2.36 Å, 4 Ba at 2.86–3.17 Å
O ×4 at 0.6277 0.9672 0.4770; neighbours 1 Fe at 1.87 Å, 2 Pr at 2.33–2.69 Å, 3 Ba at 2.87–3.12 Å
O ×4 at 0.2426 0.8314 0.4448; neighbours 1 Fe at 1.85 Å, 1 Pr at 2.49 Å, 4 Ba at 2.53–3.16 Å
O ×4 at 0.7740 0.8421 0.4925; neighbours 1 Fe at 1.87 Å, 1 Pr at 2.39 Å, 4 Ba at 2.82–3.28 Å
O ×4 at 0.3694 0.6851 0.4547; neighbours 1 Fe at 1.84 Å, 4 Ba at 2.57–3.41 Å, 1 Pr at 2.70 Å
O ×4 at 0.3609 0.9682 0.4706; neighbours 1 Fe at 1.88 Å, 2 Pr at 2.36–2.69 Å, 3 Ba at 2.89–3.19 Å
O ×4 at 0.4980 0.0811 0.3300; neighbours 1 Fe at 2.00 Å, 2 Pr at 2.37–2.66 Å, 3 Ba at 2.78–2.84 Å
O ×4 at 0.6209 0.2053 0.3247; neighbours 1 Fe at 1.97 Å, 1 Pr at 2.47 Å, 4 Ba at 2.70–2.79 Å
O ×4 at 0.3792 0.2067 0.3426; neighbours 1 Fe at 1.91 Å, 4 Ba at 2.53–2.85 Å, 1 Pr at 2.66 Å
Volume 422.6 Å³ per formula unit, formation energy -1705 kcal/mol

Ba2FeReO6
Space group Fm-3m (No. 225), 40 atoms in the conventional cell
Cell: a = 8.011 Å
Ba ×8 at 0.2500 0.2500 0.2500; neighbours 12 O at 2.83 Å
Fe ×4 at 0.0000 0.0000 0.0000; neighbours 6 O at 2.05 Å
Re ×4 at 0.0000 0.5000 0.0000; neighbours 6 O at 1.95 Å
O ×24 at 0.5000 0.2435 0.0000; neighbours 1 Re at 1.95 Å, 1 Fe at 2.05 Å, 4 Ba at 2.83 Å
Volume 128.5 Å³ per formula unit, formation energy -556 kcal/mol
Same arrangement of atoms: Ba2PrTiO6, Rb2AgGaBr6, Cs2NaYbCl6, Cs2KPrI6

Ba3FeRu2O9
Space group P6_3mc (No. 186), 30 atoms in the conventional cell
Cell: a = 5.700 Å, c = 13.980 Å
Ba ×2 at 0.3333 0.6667 0.0932; neighbours 12 O at 2.79–2.95 Å
Ba ×2 at 0.6667 0.3333 0.9057; neighbours 12 O at 2.85–2.95 Å
Ba ×2 at 0.0000 0.0000 0.2512; neighbours 12 O at 2.85–2.90 Å
Fe ×2 at 0.3333 0.6667 0.8506; neighbours 6 O at 1.95–2.10 Å, 1 Ru at 2.68 Å
Ru ×2 at 0.0000 0.0000 0.0003; neighbours 6 O at 1.96–1.98 Å
Ru ×2 at 0.6667 0.3333 0.1592; neighbours 6 O at 1.94–1.99 Å, 1 Fe at 2.68 Å
O ×6 at 0.9722 0.4861 0.2464; neighbours 1 Ru at 1.94 Å, 1 Fe at 2.10 Å, 4 Ba at 2.79–2.85 Å
O ×6 at 0.3315 0.1657 0.0801; neighbours 2 Ru at 1.98 Å, 4 Ba at 2.86–2.95 Å
O ×6 at 0.6750 0.8375 0.9201; neighbours 1 Fe at 1.95 Å, 1 Ru at 1.96 Å, 4 Ba at 2.85–2.95 Å
Volume 196.7 Å³ per formula unit, formation energy -732 kcal/mol

Ba3FeRu2O9
Space group P6_3/mmc (No. 194), 30 atoms in the conventional cell
Cell: a = 5.713 Å, c = 13.995 Å
Ba ×4 at 0.6667 0.3333 0.5896; neighbours 12 O at 2.86–2.90 Å
Ba ×2 at 0.0000 0.0000 0.7500; neighbours 12 O at 2.86–2.88 Å
Fe ×2 at 0.0000 0.0000 0.5000; neighbours 6 O at 2.02 Å
Ru ×4 at 0.6667 0.3333 0.1563; neighbours 6 O at 1.94–2.01 Å, 1 Ru at 2.62 Å
O ×12 at 0.3358 0.1679 0.0818; neighbours 1 Ru at 1.94 Å, 1 Fe at 2.02 Å, 4 Ba at 2.86–2.90 Å
O ×6 at 0.0251 0.5126 0.7500; neighbours 2 Ru at 2.01 Å, 4 Ba at 2.86 Å
Volume 197.8 Å³ per formula unit, formation energy -736 kcal/mol
Same arrangement of atoms: Ba3InIr2O9, Ba3ZnIr2O9, Ba3InRu2O9, Ba3Cr2MoO9